# Relaxed crystal structures (computed, ±1.2 kcal/mol per atom)

### Si
Space group P1 (No. 1), 100 atoms in the conventional cell
Cell: a = 11.734 Å, b = 12.726 Å, c = 13.236 Å, α = 95.44 °, β = 97.35 °, γ = 100.40 °
Si: neighbours 3 to 5 Si at 2.26–2.60 Å
Volume 19.1 Å³ per formula unit, formation energy 8 kcal/mol

### PmErZn2
Space group Fm-3m (No. 225), 16 atoms in the conventional cell
Cell: a = 7.130 Å
Pm ×4 at 0.5000 0.0000 0.0000; neighbours 8 Zn at 3.09 Å, 6 Er at 3.56 Å
Er ×4 at 0.0000 0.0000 0.0000; neighbours 8 Zn at 3.09 Å, 6 Pm at 3.56 Å
Zn ×8 at 0.7500 0.2500 0.2500; neighbours 4 Er at 3.09 Å, 4 Pm at 3.09 Å
Volume 90.6 Å³ per formula unit, formation energy -33 kcal/mol
Same arrangement of atoms: Mg2PmGd, YHoHg2, Li2AuPb, DyYCd2

### HgIrO3
Space group Amm2 (No. 38), 10 atoms in the conventional cell
Cell: a = 3.788 Å, b = 5.968 Å, c = 5.235 Å
Hg ×2 at 0.0000 0.0000 0.9731; neighbours 6 O at 2.45–2.64 Å
Ir ×2 at 0.5000 0.0000 0.4714; neighbours 6 O at 1.89–2.06 Å
O ×4 at 0.5000 0.2048 0.7880; neighbours 2 Ir at 2.01–2.06 Å, 2 Hg at 2.45 Å
O ×2 at 0.0000 0.0000 0.4783; neighbours 2 Ir at 1.89 Å, 2 Hg at 2.59–2.64 Å
Volume 59.2 Å³ per formula unit, formation energy -35 kcal/mol

### AuIn3
Space group P2_1/m (No. 11), 8 atoms in the conventional cell
Cell: a = 6.457 Å, b = 3.482 Å, c = 8.240 Å, β = 101.05 °
In ×2 at 0.7868 0.7500 0.4579; neighbours 3 Au at 2.83–2.89 Å, 7 In at 3.10–3.48 Å
In ×2 at 0.1944 0.7500 0.9322; neighbours 3 Au at 2.82–2.87 Å, 7 In at 2.95–3.48 Å
In ×2 at 0.5551 0.7500 0.7601; neighbours 2 Au at 2.86 Å, 8 In at 2.95–3.48 Å
Au ×2 at 0.9011 0.2500 0.7413; neighbours 8 In at 2.82–2.89 Å
Volume 90.9 Å³ per formula unit, formation energy -11 kcal/mol

### Al2H12Se3O15
Space group P-62c (No. 190), 64 atoms in the conventional cell
Cell: a = 8.740 Å, c = 10.696 Å
Al ×4 at 0.3333 0.6667 0.9664; neighbours 6 O at 1.88–1.90 Å
H ×12 at 0.8015 0.2231 0.6350; neighbours 1 O at 0.99 Å
H ×12 at 0.9424 0.4226 0.5961; neighbours 1 O at 0.98 Å
Se ×6 at 0.6184 0.8757 0.7500; neighbours 3 O at 1.66–1.71 Å
O ×12 at 0.4818 0.1663 0.5704; neighbours 2 H at 0.98 Å, 1 Al at 1.90 Å
O ×12 at 0.3799 0.5133 0.8718; neighbours 1 Se at 1.71 Å, 1 Al at 1.88 Å
O ×6 at 0.7664 0.0892 0.7500; neighbours 1 Se at 1.66 Å
Volume 353.8 Å³ per formula unit, formation energy -1066 kcal/mol

### HfP2O10
Space group P2_1 (No. 4), 26 atoms in the conventional cell
Cell: a = 5.359 Å, b = 6.562 Å, c = 12.193 Å, β = 99.71 °
Hf ×2 at 0.6885 0.3033 0.3738; neighbours 6 O at 1.99–2.13 Å
P ×2 at 0.2541 0.3032 0.5597; neighbours 4 O at 1.52 Å
P ×2 at 0.1299 0.3012 0.1848; neighbours 4 O at 1.48–1.61 Å
O ×2 at 0.4223 0.3075 0.4698; neighbours 1 P at 1.53 Å, 1 Hf at 1.99 Å
O ×2 at 0.2989 0.4926 0.6319; neighbours 1 P at 1.52 Å, 1 Hf at 2.04 Å
O ×2 at 0.3151 0.1146 0.6314; neighbours 1 P at 1.52 Å, 1 Hf at 2.04 Å
O ×2 at 0.9778 0.2980 0.5015; neighbours 1 P at 1.53 Å, 1 Hf at 2.00 Å
O ×2 at 0.4015 0.2709 0.2306; neighbours 1 P at 1.48 Å, 1 Hf at 2.13 Å
O ×2 at 0.9418 0.3365 0.2585; neighbours 1 P at 1.48 Å, 1 Hf at 2.12 Å
O ×2 at 0.1465 0.4898 0.1017; neighbours 1 O at 1.47 Å, 1 P at 1.61 Å
O ×2 at 0.0077 0.1074 0.1144; neighbours 1 O at 1.47 Å, 1 P at 1.61 Å
O ×2 at 0.1008 0.0828 0.9397; neighbours 2 O at 1.36–1.47 Å
O ×2 at 0.1761 0.0142 0.0453; neighbours 2 O at 1.36–1.47 Å
Volume 211.3 Å³ per formula unit, formation energy -628 kcal/mol